Crystal structures (calculated, ±0.05 eV/atom)

### Dy2Ni7
Space group R-3m (No. 166), 54 atoms in the conventional cell
Cell: a = 4.910 Å, c = 36.019 Å
Dy ×6 at 0.0000 0.0000 0.9497
Dy ×6 at 0.0000 0.0000 0.8532
Ni ×9 at 0.0000 0.5000 0.0000
Ni ×6 at 0.6667 0.3333 0.9453
Ni ×6 at 0.3333 0.6667 0.9451
Ni ×18 at 0.0010 0.5005 0.8905
Ni ×3 at 0.6667 0.3333 0.8333
Volume 125.4 Å³ per formula unit, formation energy −0.378 eV/atom
Same arrangement of atoms: Th2Fe7, Nd2Co7, Ho2Ni7, Lu2Co7

---

### LiFeP2O7
Space group P2_1/c (No. 14), 44 atoms in the conventional cell
Cell: a = 6.669 Å, b = 8.036 Å, c = 9.244 Å, β = 107.05 °
Li ×4 at 0.2182 0.8908 0.0510
Fe ×4 at 0.7191 0.7741 0.5047
P ×4 at 0.5388 0.0865 0.2948
P ×4 at 0.9488 0.9671 0.2885
O ×4 at 0.3963 0.4137 0.6325
O ×4 at 0.9308 0.6733 0.8929
O ×4 at 0.8495 0.9383 0.6574
O ×4 at 0.9124 0.5875 0.6236
O ×4 at 0.2265 0.6067 0.2160
O ×4 at 0.5126 0.2357 0.3890
O ×4 at 0.5284 0.9212 0.3670
Volume 118.4 Å³ per formula unit, formation energy −2.389 eV/atom

---

### PuI2
Space group Pnnm (No. 58), 6 atoms in the conventional cell
Cell: a = 7.344 Å, b = 7.899 Å, c = 4.146 Å
Pu ×2 at 0.0000 0.5000 0.0000
I ×4 at 0.2250 0.8421 0.0000
Volume 120.3 Å³ per formula unit, formation energy −1.286 eV/atom